Crystal structures (computed, from a machine-learned potential, ±0.03 eV per atom)

FeS2
Space group R-3m (No. 166), 9 atoms in the conventional cell
Cell: a = 3.201 Å, c = 18.598 Å
Fe ×3 at 0.0000 0.0000 0.0000; neighbours 6 S at 2.28 Å
S ×6 at 0.3333 0.6667 0.2613; neighbours 3 Fe at 2.28 Å
Volume 55.0 Å³ per formula unit, formation energy -0.83 eV per formula unit
Same arrangement of atoms: MnS2, VS2

---

Fe3S4
Space group C2/m (No. 12), 28 atoms in the conventional cell
Cell: a = 22.261 Å, b = 3.285 Å, c = 5.579 Å, β = 95.36 °
Fe ×4 at 0.3763 0.5000 0.8324; neighbours 6 S at 2.19–2.37 Å
Fe ×4 at 0.3805 0.0000 0.2594; neighbours 6 S at 2.22–2.40 Å
Fe ×4 at 0.2475 0.5000 0.7071; neighbours 6 S at 2.29–2.42 Å
S ×4 at 0.4402 0.5000 0.1552; neighbours 3 Fe at 2.19–2.22 Å
S ×4 at 0.4267 0.0000 0.6529; neighbours 3 Fe at 2.27–2.34 Å
S ×4 at 0.1928 0.5000 0.0577; neighbours 6 Fe at 2.29–2.42 Å
S ×4 at 0.1786 0.0000 0.5534; neighbours 6 Fe at 2.29–2.40 Å
Volume 101.6 Å³ per formula unit, formation energy -2.58 eV per formula unit

---

Sc2FeS4
Space group Fd-3m (No. 227), 56 atoms in the conventional cell, origin choice 2
Cell: a = 10.499 Å
Sc ×16 at 0.0000 0.5000 0.0000; neighbours 6 S at 2.57 Å
Fe ×8 at 0.6250 0.6250 0.1250; neighbours 4 S at 2.37 Å
S ×32 at 0.4945 0.7555 0.9945; neighbours 1 Fe at 2.37 Å, 3 Sc at 2.57 Å
Volume 144.6 Å³ per formula unit, formation energy -12.06 eV per formula unit
Same arrangement of atoms: Ni2GeO4, CoCr2O4, Cr2FeS4, LiNi2S4